## Relaxed crystal structure (computed, machine-learned potential, ±0.05 eV/atom)

### CeRhGa
Space group Pnma (No. 62), 12 atoms in the conventional cell
Cell: a = 7.430 Å, b = 4.602 Å, c = 6.895 Å
Ce ×4 at 0.4718 0.2500 0.6775; neighbours 6 Rh at 2.94–3.74 Å, 6 Ga at 3.14–3.22 Å, 8 Ce at 3.39–5.03 Å
Ga ×4 at 0.8091 0.2500 0.3902; neighbours 4 Rh at 2.52–2.62 Å, 6 Ce at 3.14–3.22 Å
Rh ×4 at 0.1460 0.2500 0.4346; neighbours 4 Ga at 2.52–2.62 Å, 6 Ce at 2.94–3.74 Å, 2 Rh at 3.29 Å
Volume 59.0 Å³ per formula unit, formation energy -0.904 eV/atom